Relaxed crystal structure (calculated, from a machine-learned potential, ±0.7 kcal/mol per atom)

### La5Si5I3
Space group C2/m (No. 12), 52 atoms in the conventional cell
Cell: a = 23.866 Å, b = 4.265 Å, c = 15.598 Å, β = 110.41 °
La ×4 at 0.8399 0.5000 0.9432; neighbours 5 Si at 2.99–3.12 Å, 3 I at 3.28 Å
La ×4 at 0.9145 0.0000 0.4362; neighbours 8 Si at 3.08–3.17 Å, 1 I at 3.34 Å
La ×4 at 0.5182 0.5000 0.2923; neighbours 4 Si at 3.06–3.09 Å, 4 I at 3.33–3.60 Å
La ×4 at 0.8368 0.0000 0.1683; neighbours 9 Si at 3.14–3.25 Å, 1 I at 3.37 Å
La ×4 at 0.7380 0.0000 0.3294; neighbours 4 Si at 3.07 Å, 4 I at 3.37–3.51 Å
Si ×4 at 0.5102 0.0000 0.4278; neighbours 2 Si at 2.38–2.46 Å, 6 La at 3.06–3.16 Å
Si ×4 at 0.9247 0.5000 0.2918; neighbours 2 Si at 2.38–2.49 Å, 6 La at 3.09–3.17 Å
Si ×4 at 0.7490 0.0000 0.9612; neighbours 3 Si at 2.44 Å, 6 La at 2.99–3.18 Å
Si ×4 at 0.6719 0.0000 0.6808; neighbours 2 Si at 2.38–2.49 Å, 6 La at 3.07–3.24 Å
Si ×4 at 0.7394 0.5000 0.1879; neighbours 2 Si at 2.38–2.44 Å, 6 La at 3.08–3.25 Å
I ×4 at 0.5907 0.0000 0.2047; neighbours 4 La at 3.28–3.37 Å
I ×4 at 0.5594 0.5000 0.9328; neighbours 4 La at 3.29–3.37 Å
I ×4 at 0.8269 0.0000 0.5624; neighbours 5 La at 3.34–3.60 Å
Volume 372.0 Å³ per formula unit, formation energy -336 kcal/mol